Crystal structure (calculated, ±0.03 eV/atom)

LiCoCO4
Space group Ccc2 (No. 37), 56 atoms in the conventional cell
Cell: a = 7.837 Å, b = 13.867 Å, c = 5.745 Å
Li ×8 at 0.1059 0.4248 0.4691; neighbours 4 O at 1.98–2.12 Å
Co ×8 at 0.4576 0.2742 0.7462; neighbours 5 O at 1.76–2.52 Å
C ×8 at 0.2638 0.3934 0.0465; neighbours 3 O at 1.27–1.30 Å
O ×8 at 0.1367 0.4450 0.1051; neighbours 1 C at 1.27 Å, 3 Li at 1.98–2.12 Å
O ×8 at 0.2635 0.3515 0.8433; neighbours 1 C at 1.30 Å, 2 Co at 1.94–2.52 Å
O ×8 at 0.3887 0.3827 0.1870; neighbours 1 C at 1.28 Å, 1 Co at 1.96 Å
O ×8 at 0.4266 0.2172 0.4693; neighbours 2 Co at 1.76–1.79 Å, 1 Li at 1.99 Å
Volume 78.0 Å³ per formula unit, formation energy -1.535 eV/atom